Crystal structures (computed, from a machine-learned potential, ±0.03 eV/atom)

Mo3WSe4S4
Space group P3m1 (No. 156), 12 atoms in the conventional cell
Cell: a = 3.211 Å, c = 33.992 Å
Mo ×1 at 0.6667 0.3333 0.0975
Mo ×1 at 0.6667 0.3333 0.4685
Mo ×1 at 0.0000 0.0000 0.6537
W ×1 at 0.0000 0.0000 0.2831
Se ×1 at 0.6667 0.3333 0.3330
Se ×1 at 0.6667 0.3333 0.7033
Se ×1 at 0.6667 0.3333 0.2333
Se ×1 at 0.6667 0.3333 0.6041
S ×1 at 0.0000 0.0000 0.0522
S ×1 at 0.0000 0.0000 0.4231
S ×1 at 0.0000 0.0000 0.1430
S ×1 at 0.0000 0.0000 0.5139
Volume 303.6 Å³ per formula unit, formation energy -0.797 eV/atom

MoWSe2S2
Space group P3m1 (No. 156), 12 atoms in the conventional cell
Cell: a = 3.212 Å, c = 33.870 Å
Mo ×1 at 0.0000 0.0000 0.0965
Mo ×1 at 0.0000 0.0000 0.4688
W ×1 at 0.3333 0.6667 0.2827
W ×1 at 0.3333 0.6667 0.6550
Se ×1 at 0.0000 0.0000 0.3327
Se ×1 at 0.0000 0.0000 0.7050
Se ×1 at 0.0000 0.0000 0.2326
Se ×1 at 0.0000 0.0000 0.6049
S ×1 at 0.3333 0.6667 0.0510
S ×1 at 0.3333 0.6667 0.4232
S ×1 at 0.3333 0.6667 0.1421
S ×1 at 0.3333 0.6667 0.5143
Volume 151.3 Å³ per formula unit, formation energy -0.765 eV/atom

Mo3WSe4S4
Space group P3m1 (No. 156), 12 atoms in the conventional cell
Cell: a = 3.209 Å, c = 33.620 Å
Mo ×1 at 0.6667 0.3333 0.0977
Mo ×1 at 0.0000 0.0000 0.2849
Mo ×1 at 0.0000 0.0000 0.6542
W ×1 at 0.6667 0.3333 0.4662
Se ×1 at 0.6667 0.3333 0.7044
Se ×1 at 0.0000 0.0000 0.0475
Se ×1 at 0.0000 0.0000 0.1479
Se ×1 at 0.6667 0.3333 0.6040
S ×1 at 0.6667 0.3333 0.3308
S ×1 at 0.0000 0.0000 0.4201
S ×1 at 0.0000 0.0000 0.5123
S ×1 at 0.6667 0.3333 0.2389
Volume 299.8 Å³ per formula unit, formation energy -0.813 eV/atom